Crystal structures (computed, from a machine-learned potential, ±1.2 kcal/mol per atom)

### LaHoO3
Space group Pnma (No. 62), 20 atoms in the conventional cell
Cell: a = 6.074 Å, b = 8.471 Å, c = 5.856 Å
La ×4 at 0.0513 0.2500 0.4839; neighbours 8 O at 2.37–3.09 Å
Ho ×4 at 0.0000 0.0000 0.0000; neighbours 6 O at 2.23–2.28 Å
O ×4 at 0.0593 0.7500 0.1282; neighbours 2 Ho at 2.28 Å, 2 La at 2.37–2.51 Å
O ×8 at 0.1956 0.5685 0.6935; neighbours 2 Ho at 2.23–2.24 Å, 3 La at 2.39–3.09 Å
Volume 75.3 Å³ per formula unit, formation energy -440 kcal/mol

---

### Nb2ReRu
Space group Fm-3m (No. 225), 16 atoms in the conventional cell
Cell: a = 6.327 Å
Nb ×8 at 0.2500 0.7500 0.7500; neighbours 4 Ru at 2.74 Å, 4 Re at 2.74 Å, 6 Nb at 3.16 Å
Re ×4 at 0.5000 0.0000 0.0000; neighbours 8 Nb at 2.74 Å, 6 Ru at 3.16 Å
Ru ×4 at 0.5000 0.0000 0.5000; neighbours 8 Nb at 2.74 Å, 6 Re at 3.16 Å
Volume 63.3 Å³ per formula unit, formation energy -24 kcal/mol
Same arrangement of atoms: LiZr2Os, LiIr2Al, LiRhGa2, MgSc2Tl

---

### Li2PS3
Space group P-31m (No. 162), 12 atoms in the conventional cell
Cell: a = 6.041 Å, c = 6.469 Å
Li ×2 at 0.6667 0.3333 0.5000; neighbours 6 S at 2.59 Å
Li ×2 at 0.6667 0.3333 0.0000; neighbours 6 S at 2.61 Å
P ×2 at 0.0000 0.0000 0.3269; neighbours 3 S at 2.02 Å, 1 P at 2.24 Å
S ×6 at 0.0000 0.6743 0.7466; neighbours 1 P at 2.02 Å, 4 Li at 2.59–2.61 Å
Volume 102.2 Å³ per formula unit, formation energy -145 kcal/mol

---

### MoB
Space group Cmcm (No. 63), 8 atoms in the conventional cell
Cell: a = 3.150 Å, b = 8.480 Å, c = 3.069 Å
B ×4 at 0.0000 0.4395 0.7500; neighbours 2 B at 1.85 Å, 7 Mo at 2.31–2.50 Å
Mo ×4 at 0.0000 0.1446 0.7500; neighbours 7 B at 2.31–2.50 Å, 10 Mo at 2.83–3.15 Å
Volume 20.5 Å³ per formula unit, formation energy -23 kcal/mol

---

### Na7Hf3NbSi6O24
Space group P1 (No. 1), 123 atoms in the conventional cell
Cell: a = 9.056 Å, b = 9.061 Å, c = 22.072 Å, α = 89.80 °, β = 89.74 °, γ = 60.09 °
Na: neighbours 6 to 8 O at 2.33–3.04 Å
Hf: neighbours 6 O at 1.98–2.18 Å
Nb: neighbours 6 O at 1.90–2.05 Å
Si: neighbours 4 O at 1.59–1.68 Å
O: neighbours 1 Si at 1.59–1.68 Å, 0 to 1 Hf at 1.98–2.18 Å, 0 to 3 Na at 2.33–3.04 Å, 0 to 1 Nb at 1.90–2.05 Å
Volume 523.3 Å³ per formula unit, formation energy -2901 kcal/mol

---

### RbUB5O11F
Space group Cc (No. 9), 76 atoms in the conventional cell
Cell: a = 11.141 Å, b = 6.450 Å, c = 13.984 Å, β = 97.54 °
Rb ×4 at 0.1958 0.8371 0.4515; neighbours 1 F at 2.79 Å, 10 O at 2.79–3.74 Å
U ×4 at 0.4776 0.6663 0.6665; neighbours 8 O at 1.77–2.59 Å
B ×4 at 0.2280 0.1688 0.1982; neighbours 4 O at 1.45–1.47 Å
B ×4 at 0.3127 0.1726 0.6694; neighbours 3 O at 1.36 Å
B ×4 at 0.5229 0.1989 0.6295; neighbours 1 F at 1.40 Å, 3 O at 1.45–1.48 Å
B ×4 at 0.6895 0.9722 0.7171; neighbours 4 O at 1.46 Å
B ×4 at 0.7304 0.8176 0.3571; neighbours 3 O at 1.35–1.39 Å
O ×4 at 0.2330 0.1442 0.3029; neighbours 2 B at 1.35–1.47 Å, 1 Rb at 2.94 Å
O ×4 at 0.4106 0.2903 0.6578; neighbours 2 B at 1.36–1.48 Å, 1 U at 2.54 Å
O ×4 at 0.5611 0.0130 0.6837; neighbours 2 B at 1.45–1.47 Å, 1 U at 2.42 Å
O ×4 at 0.6076 0.3737 0.6486; neighbours 2 B at 1.45–1.47 Å, 1 U at 2.41 Å, 1 Rb at 3.05 Å
O ×4 at 0.7425 0.7882 0.4564; neighbours 1 B at 1.39 Å, 2 Rb at 2.95–3.58 Å
O ×4 at 0.7645 0.1213 0.6734; neighbours 2 B at 1.46 Å, 1 U at 2.41 Å, 1 Rb at 3.40 Å
O ×4 at 0.3197 0.9612 0.6619; neighbours 2 B at 1.37–1.46 Å, 1 U at 2.59 Å, 1 Rb at 3.18 Å
O ×4 at 0.7145 0.0123 0.3226; neighbours 2 B at 1.35–1.47 Å, 1 Rb at 2.79 Å
O ×4 at 0.4988 0.6486 0.7939; neighbours 1 U at 1.77 Å, 1 Rb at 2.90 Å
O ×4 at 0.4527 0.6817 0.5390; neighbours 1 U at 1.77 Å, 1 Rb at 3.13 Å
O ×4 at 0.7063 0.7575 0.6886; neighbours 2 B at 1.36–1.46 Å, 1 U at 2.59 Å, 1 Rb at 3.74 Å
F ×4 at 0.5048 0.1542 0.5308; neighbours 1 B at 1.40 Å, 1 Rb at 2.79 Å
Volume 249.0 Å³ per formula unit, formation energy -1199 kcal/mol

---

### Li7Co3Mn2O12
Space group Pm (No. 6), 24 atoms in the conventional cell
Cell: a = 5.778 Å, b = 2.817 Å, c = 12.460 Å, β = 103.14 °
Li ×1 at 0.1707 0.0000 0.3413; neighbours 6 O at 2.00–2.19 Å
Li ×1 at 0.9852 0.5000 0.4946; neighbours 6 O at 2.03–2.19 Å
Li ×1 at 0.8356 0.0000 0.6564; neighbours 6 O at 1.92–2.32 Å
Li ×1 at 0.6570 0.5000 0.8225; neighbours 6 O at 2.01–2.25 Å
Li ×1 at 0.4986 0.0000 0.9967; neighbours 6 O at 2.05–2.14 Å
Li ×1 at 0.3500 0.5000 0.1865; neighbours 6 O at 1.94–2.19 Å
Li ×1 at 0.6657 0.0000 0.3399; neighbours 6 O at 1.94–2.13 Å
Mn ×1 at 0.9992 0.0000 0.0006; neighbours 6 O at 1.85–1.96 Å, 2 Mn at 2.82 Å
Mn ×1 at 0.8311 0.5000 0.1776; neighbours 6 O at 1.74–2.08 Å, 2 Mn at 2.82 Å
Co ×1 at 0.5006 0.5000 0.4947; neighbours 6 O at 1.80–1.96 Å
Co ×1 at 0.3360 0.0000 0.6615; neighbours 6 O at 1.89–1.95 Å
Co ×1 at 0.1689 0.5000 0.8280; neighbours 6 O at 1.99–2.18 Å
O ×1 at 0.7219 0.0000 0.4994; neighbours 2 Co at 1.89 Å, 4 Li at 1.92–2.08 Å
O ×1 at 0.5596 0.5000 0.6559; neighbours 3 Co at 1.92–1.96 Å, 3 Li at 2.02–2.13 Å
O ×1 at 0.4091 0.0000 0.8225; neighbours 3 Co at 1.95–1.99 Å, 3 Li at 2.01–2.11 Å
O ×1 at 0.2243 0.5000 0.0067; neighbours 2 Mn at 1.91 Å, 3 Li at 2.14–2.19 Å, 1 Co at 2.18 Å
O ×1 at 0.0559 0.0000 0.1614; neighbours 3 Mn at 1.96 Å, 3 Li at 2.17 Å
O ×1 at 0.9116 0.5000 0.3210; neighbours 1 Mn at 1.74 Å, 5 Li at 2.03–2.11 Å
O ×1 at 0.6082 0.0000 0.1651; neighbours 2 Mn at 1.89 Å, 4 Li at 2.05–2.13 Å
O ×1 at 0.4195 0.5000 0.3461; neighbours 1 Co at 1.80 Å, 5 Li at 1.94–2.02 Å
O ×1 at 0.2796 0.0000 0.5058; neighbours 3 Co at 1.89–1.93 Å, 3 Li at 2.00–2.19 Å
O ×1 at 0.1094 0.5000 0.6608; neighbours 3 Co at 1.92–2.03 Å, 3 Li at 2.03–2.11 Å
O ×1 at 0.9261 0.0000 0.8477; neighbours 1 Mn at 1.85 Å, 2 Co at 2.04 Å, 3 Li at 2.07–2.32 Å
O ×1 at 0.7762 0.5000 0.0071; neighbours 3 Mn at 1.92–2.08 Å, 3 Li at 2.12–2.25 Å
Volume 197.5 Å³ per formula unit, formation energy -1043 kcal/mol

---

### Sr2PdAu
Space group P4/mmm (No. 123), 4 atoms in the conventional cell
Cell: a = 5.263 Å, c = 3.758 Å
Sr ×2 at 0.5000 0.0000 0.5000; neighbours 4 Pd at 3.23 Å, 4 Au at 3.23 Å, 6 Sr at 3.72–3.76 Å
Pd ×1 at 0.5000 0.5000 0.0000; neighbours 8 Sr at 3.23 Å
Au ×1 at 0.0000 0.0000 0.0000; neighbours 8 Sr at 3.23 Å
Volume 104.1 Å³ per formula unit, formation energy -52 kcal/mol
Same arrangement of atoms: Y2PdCd, Y2CuIn, Sr2AgZn, Sr2HgTl

---

Crystal structure (±0.7 kcal/mol per atom)

### CdBr2O8
Space group P2_12_12_1 (No. 19), 44 atoms in the conventional cell
Cell: a = 6.273 Å, b = 9.047 Å, c = 11.666 Å
Cd ×4 at 0.6192 0.1000 0.2905; neighbours 7 O at 2.30–2.43 Å
Br ×4 at 0.2850 0.1393 0.8931; neighbours 3 O at 1.65 Å
Br ×4 at 0.2980 0.6533 0.9033; neighbours 3 O at 1.65–1.68 Å
O ×4 at 0.7007 0.5326 0.1249; neighbours 1 Br at 1.66 Å, 1 Cd at 2.32 Å
O ×4 at 0.3552 0.4863 0.8567; neighbours 1 Br at 1.65 Å, 1 Cd at 2.40 Å
O ×4 at 0.3296 0.2025 0.7616; neighbours 1 Br at 1.66 Å, 1 Cd at 2.30 Å
O ×4 at 0.7050 0.8659 0.9651; neighbours 1 Br at 1.65 Å, 1 Cd at 2.34 Å
O ×4 at 0.5725 0.8169 0.1702; neighbours 1 Br at 1.68 Å, 1 Cd at 2.35 Å
O ×4 at 0.5712 0.2694 0.0644; neighbours 1 Br at 1.65 Å
O ×4 at 0.2755 0.3569 0.1482; neighbours 1 Cd at 2.40 Å
O ×4 at 0.3637 0.0597 0.1367; neighbours 1 Cd at 2.43 Å
Volume 165.5 Å³ per formula unit, formation energy 82 kcal/mol